# Relaxed crystal structure (calculated, from a machine-learned potential, ±0.7 kcal/mol per atom)

Mg2Cr3TiS8
Space group R-3m (No. 166), 42 atoms in the conventional cell
Cell: a = 7.212 Å, c = 17.523 Å
Mg ×6; neighbours 4 S at 2.40–2.42 Å
Ti ×3; neighbours 6 S at 2.47 Å
Cr ×9; neighbours 6 S at 2.42 Å
S ×6; neighbours 1 Mg at 2.42 Å, 3 Cr at 2.42 Å
S ×18; neighbours 1 Mg at 2.40 Å, 2 Cr at 2.42 Å, 1 Ti at 2.47 Å
Volume 263.1 Å³ per formula unit, formation energy -404 kcal/mol
Same arrangement of atoms: Mg2Co3MnS8, Mg2Fe3MoS8, Mg2Dy3WS8, Mg2Mn3TiS8

* * *

# Relaxed crystal structure (±1.2 kcal/mol per atom)

### Mg14VZn
Space group Amm2 (No. 38), 32 atoms in the conventional cell
Cell: a = 10.070 Å, b = 6.256 Å, c = 10.843 Å
Mg ×2 at 0.0000 0.5000 0.6661; neighbours 12 Mg at 3.11–3.20 Å
Mg ×2 at 0.0000 0.0000 0.6658; neighbours 12 Mg at 3.11–3.19 Å
Mg ×4 at 0.5000 0.7474 0.4138; neighbours 8 Mg at 3.03–3.16 Å, 2 V at 3.09–3.17 Å, 2 Zn at 3.12 Å
Mg ×4 at 0.0000 0.7498 0.4180; neighbours 12 Mg at 3.11–3.22 Å
Mg ×8 at 0.2634 0.7514 0.5867; neighbours 1 V at 2.98 Å, 1 Zn at 2.98 Å, 10 Mg at 3.03–3.22 Å
Mg ×4 at 0.2544 0.0000 0.3322; neighbours 1 Zn at 3.06 Å, 11 Mg at 3.07–3.17 Å
Mg ×4 at 0.2539 0.5000 0.3306; neighbours 1 V at 3.04 Å, 11 Mg at 3.06–3.19 Å
V ×2 at 0.5000 0.0000 0.6676; neighbours 10 Mg at 2.98–3.17 Å, 2 Zn at 3.13 Å
Zn ×2 at 0.5000 0.5000 0.6655; neighbours 10 Mg at 2.98–3.14 Å, 2 V at 3.13 Å
Volume 341.5 Å³ per formula unit, formation energy 28 kcal/mol